## Crystal structures (computed, ±3 kJ/mol per atom)

BiI3
Space group R-3 (No. 148), 24 atoms in the conventional cell
Cell: a = 7.454 Å, c = 20.517 Å
Bi ×6 at 0.6667 0.3333 0.0008; neighbours 6 I at 3.06–3.10 Å
I ×18 at 0.6691 0.6663 0.2452; neighbours 2 Bi at 3.06–3.10 Å
Volume 164.5 Å³ per formula unit, formation energy -153 kJ/mol
Same arrangement of atoms: FeCl3, FeBr3, Pr3Cl, VCl3

---

BiI
Space group C2/m (No. 12), 32 atoms in the conventional cell
Cell: a = 14.321 Å, b = 4.380 Å, c = 19.853 Å, β = 92.97 °
Bi ×4 at 0.2450 0.5000 0.3938; neighbours 5 I at 3.10–3.83 Å
Bi ×4 at 0.0025 0.0000 0.8970; neighbours 4 I at 3.13 Å
Bi ×4 at 0.3056 0.0000 0.7579; neighbours 3 I at 3.72–3.77 Å
Bi ×4 at 0.4501 0.5000 0.7455; neighbours 1 I at 3.73 Å
I ×4 at 0.1098 0.5000 0.6362; neighbours 2 Bi at 3.10 Å
I ×4 at 0.3937 0.5000 0.5598; neighbours 4 Bi at 3.13–3.83 Å
I ×4 at 0.1419 0.5000 0.8519; neighbours 4 Bi at 3.13–3.77 Å
I ×4 at 0.3633 0.0000 0.9425; neighbours 3 Bi at 3.13–3.72 Å
Volume 77.7 Å³ per formula unit, formation energy -53 kJ/mol

---

Bi4I
Space group C2/m (No. 12), 40 atoms in the conventional cell
Cell: a = 25.749 Å, b = 4.405 Å, c = 13.344 Å, β = 104.89 °
Bi ×4 at 0.1140 0.0000 0.1195; neighbours 3 Bi at 3.04 Å, 3 I at 3.54–3.66 Å
Bi ×4 at 0.3406 0.0000 0.1292; neighbours 3 Bi at 3.04 Å, 3 I at 3.52–3.63 Å
Bi ×4 at 0.4365 0.0000 0.6309; neighbours 4 Bi at 3.04–3.52 Å, 2 I at 3.66 Å
Bi ×4 at 0.0795 0.0000 0.8826; neighbours 6 Bi at 3.05–3.63 Å
Bi ×4 at 0.4841 0.5000 0.3811; neighbours 6 Bi at 3.04–3.63 Å
Bi ×4 at 0.2885 0.5000 0.3717; neighbours 2 Bi at 3.06 Å, 4 I at 3.10–3.62 Å
Bi ×4 at 0.4659 0.0000 0.8689; neighbours 6 Bi at 3.04–3.63 Å
Bi ×4 at 0.1297 0.5000 0.6350; neighbours 6 Bi at 3.04–3.63 Å
I ×4 at 0.2706 0.0000 0.8652; neighbours 6 Bi at 3.14–3.66 Å
I ×4 at 0.3207 0.5000 0.6125; neighbours 6 Bi at 3.10–3.66 Å
Volume 182.9 Å³ per formula unit, formation energy -56 kJ/mol

---

Bi7I2
Space group P2_1/m (No. 11), 18 atoms in the conventional cell
Cell: a = 11.283 Å, b = 4.397 Å, c = 13.312 Å, β = 91.69 °
Bi ×2 at 0.3756 0.7500 0.9761; neighbours 6 Bi at 3.04–3.61 Å
Bi ×2 at 0.3015 0.7500 0.1952; neighbours 3 Bi at 3.04–3.06 Å, 3 I at 3.53–3.67 Å
Bi ×2 at 0.5225 0.7500 0.7482; neighbours 6 Bi at 3.04–3.66 Å
Bi ×2 at 0.7322 0.7500 0.2987; neighbours 6 Bi at 3.04–3.66 Å
Bi ×2 at 0.0870 0.7500 0.6489; neighbours 2 Bi at 3.07 Å, 4 I at 3.09–3.61 Å
Bi ×2 at 0.8011 0.7500 0.0794; neighbours 3 Bi at 3.04 Å, 3 I at 3.51–3.62 Å
Bi ×2 at 0.5880 0.7500 0.5264; neighbours 4 Bi at 3.03–3.48 Å, 2 I at 3.69 Å
I ×2 at 0.9545 0.7500 0.8537; neighbours 6 Bi at 3.15–3.67 Å
I ×2 at 0.1537 0.7500 0.4256; neighbours 6 Bi at 3.09–3.69 Å
Volume 330.0 Å³ per formula unit, formation energy -108 kJ/mol

---

In2Bi3Se7I
Space group Pnma (No. 62), 52 atoms in the conventional cell
Cell: a = 26.560 Å, b = 4.126 Å, c = 13.424 Å
In ×4 at 0.0323 0.2500 0.9134; neighbours 6 Se at 2.61–3.25 Å
In ×4 at 0.4476 0.2500 0.9579; neighbours 4 Se at 2.56–2.75 Å, 1 I at 3.33 Å
Bi ×4 at 0.1856 0.2500 0.0769; neighbours 5 Se at 2.74–2.97 Å, 2 I at 3.58 Å
Bi ×4 at 0.1908 0.2500 0.4514; neighbours 5 Se at 2.73–3.02 Å, 2 I at 3.57 Å
Bi ×4 at 0.3427 0.2500 0.2981; neighbours 6 Se at 2.68–3.34 Å
Se ×4 at 0.0095 0.2500 0.3777; neighbours 3 In at 2.59–2.75 Å
Se ×4 at 0.0290 0.2500 0.1099; neighbours 3 In at 2.64 Å
Se ×4 at 0.0877 0.2500 0.7528; neighbours 1 In at 2.61 Å, 2 Bi at 2.84 Å
Se ×4 at 0.2312 0.2500 0.8938; neighbours 5 Bi at 2.74–3.12 Å
Se ×4 at 0.2410 0.2500 0.6292; neighbours 3 Bi at 2.73–2.92 Å
Se ×4 at 0.3640 0.2500 0.0528; neighbours 1 In at 2.56 Å, 3 Bi at 2.87–3.34 Å
Se ×4 at 0.3798 0.2500 0.4835; neighbours 3 Bi at 2.68–2.97 Å, 2 In at 3.25 Å
I ×4 at 0.3673 0.2500 0.7677; neighbours 1 In at 3.33 Å, 4 Bi at 3.57 Å
Volume 367.8 Å³ per formula unit, formation energy -582 kJ/mol

---

In2BiSe4I
Space group Pnma (No. 62), 32 atoms in the conventional cell
Cell: a = 13.601 Å, b = 4.067 Å, c = 16.695 Å
In ×4 at 0.2417 0.7500 0.9987; neighbours 6 Se at 2.66–2.94 Å
In ×4 at 0.3925 0.7500 0.3618; neighbours 3 Se at 2.60 Å, 1 I at 2.71 Å
Bi ×4 at 0.5408 0.7500 0.8881; neighbours 5 Se at 2.69–3.13 Å, 2 I at 3.72 Å
Se ×4 at 0.1094 0.7500 0.4606; neighbours 3 Bi at 2.69–3.13 Å, 2 In at 2.94 Å
Se ×4 at 0.2216 0.7500 0.8347; neighbours 3 In at 2.60–2.75 Å
Se ×4 at 0.3220 0.7500 0.1443; neighbours 1 In at 2.66 Å, 2 Bi at 2.81 Å
Se ×4 at 0.8867 0.7500 0.9827; neighbours 3 In at 2.60–2.70 Å
I ×4 at 0.0630 0.7500 0.2220; neighbours 1 In at 2.71 Å, 2 Bi at 3.72 Å
Volume 230.9 Å³ per formula unit, formation energy -427 kJ/mol